Crystal structures (calculated, ±0.05 eV per atom)

### Ho4PdGe8
Space group Pmm2 (No. 25), 13 atoms in the conventional cell
Cell: a = 3.928 Å, b = 4.031 Å, c = 16.402 Å
Ho ×1; neighbours 10 Ge at 2.95–3.26 Å, 1 Pd at 3.72 Å, 6 Ho at 3.88–4.03 Å
Ho ×1; neighbours 10 Ge at 2.92–3.09 Å, 6 Ho at 3.93–4.03 Å
Ho ×1; neighbours 10 Ge at 3.04–3.44 Å, 4 Pd at 3.08 Å, 6 Ho at 3.93–4.03 Å
Ho ×1; neighbours 10 Ge at 2.92–3.15 Å, 6 Ho at 3.88–4.03 Å
Ge ×1; neighbours 1 Pd at 2.41 Å, 2 Ge at 2.52 Å, 6 Ho at 3.04–3.09 Å
Ge ×1; neighbours 2 Ge at 2.55 Å, 6 Ho at 2.92–3.26 Å
Ge ×1; neighbours 2 Ge at 2.55 Å, 6 Ho at 2.96–3.15 Å
Ge ×1; neighbours 2 Ge at 2.52 Å, 6 Ho at 2.92–3.39 Å
Ge ×1; neighbours 2 Pd at 2.52 Å, 4 Ge at 2.81 Å, 4 Ho at 2.99–3.40 Å
Ge ×1; neighbours 4 Ge at 2.82 Å, 4 Ho at 3.01–3.05 Å
Ge ×1; neighbours 2 Pd at 2.49 Å, 4 Ge at 2.81 Å, 4 Ho at 2.95–3.44 Å
Ge ×1; neighbours 4 Ge at 2.82 Å, 4 Ho at 3.01–3.06 Å
Pd ×1; neighbours 5 Ge at 2.41–2.52 Å, 5 Ho at 3.08–3.72 Å
Volume 259.7 Å³ per formula unit, formation energy -9.36 eV per formula unit

### Na2InGaP2SO12
Space group P1 (No. 1), 114 atoms in the conventional cell
Cell: a = 8.634 Å, b = 8.648 Å, c = 21.749 Å, α = 89.72 °, β = 89.72 °, γ = 60.20 °
Na: neighbours 6 to 9 O at 2.28–3.04 Å
In: neighbours 6 O at 2.04–2.26 Å
Ga: neighbours 6 O at 1.86–2.15 Å
P: neighbours 4 O at 1.51–1.55 Å
S: neighbours 4 O at 1.45–1.48 Å
O: neighbours 0 to 1 S at 1.45–1.48 Å, 0 to 1 Ga at 1.86–2.15 Å, 0 to 1 P at 1.51–1.55 Å, 0 to 2 Na at 2.28–3.04 Å, 0 to 1 In at 2.04–2.26 Å
Volume 234.9 Å³ per formula unit, formation energy -42.80 eV per formula unit

### Mg15Sn
Space group P-6m2 (No. 187), 16 atoms in the conventional cell
Cell: a = 6.355 Å, c = 10.342 Å
Mg ×1; neighbours 12 Mg at 3.18 Å
Mg ×3; neighbours 10 Mg at 3.15–3.21 Å, 2 Sn at 3.18 Å
Mg ×3; neighbours 12 Mg at 3.16–3.19 Å
Mg ×6; neighbours 11 Mg at 3.16–3.19 Å, 1 Sn at 3.16 Å
Mg ×2; neighbours 12 Mg at 3.16 Å
Sn ×1; neighbours 12 Mg at 3.16 Å
Volume 361.7 Å³ per formula unit, formation energy -0.41 eV per formula unit
Same arrangement of atoms: Mg15Mn, Mg15Sb, Mg15Co, LiMg15